Crystal structures (calculated, from a machine-learned potential, ±1.2 kcal/mol per atom)

Nd
Space group R-3m (No. 166), 9 atoms in the conventional cell
Cell: a = 3.613 Å, c = 26.224 Å
Nd ×3; neighbours 12 Nd at 3.58–3.61 Å
Nd ×6; neighbours 12 Nd at 3.58–3.61 Å
Volume 32.9 Å³ per formula unit, formation energy 0 kcal/mol

ErAl3B4O12
Space group R32 (No. 155), 60 atoms in the conventional cell
Cell: a = 9.249 Å, c = 7.184 Å
Er ×3; neighbours 12 O at 2.30–3.05 Å
Al ×9; neighbours 6 O at 1.85–1.92 Å
B ×3; neighbours 3 O at 1.38 Å
B ×9; neighbours 3 O at 1.37 Å
O ×9; neighbours 1 B at 1.38 Å, 2 Al at 1.91 Å
O ×9; neighbours 1 B at 1.37 Å, 2 Al at 1.92 Å, 2 Er at 3.05 Å
O ×18; neighbours 1 B at 1.37 Å, 1 Al at 1.85 Å, 1 Er at 2.30 Å
Volume 177.4 Å³ per formula unit, formation energy -1488 kcal/mol

Li2CoFeO4
Space group R-3m (No. 166), 24 atoms in the conventional cell
Cell: a = 2.866 Å, c = 28.309 Å
Li ×6; neighbours 6 O at 2.10 Å
Fe ×3; neighbours 6 O at 2.00 Å
Co ×3; neighbours 6 O at 1.93 Å
O ×6; neighbours 3 Fe at 2.00 Å, 3 Li at 2.10 Å
O ×6; neighbours 3 Co at 1.93 Å, 3 Li at 2.10 Å
Volume 67.1 Å³ per formula unit, formation energy -342 kcal/mol

Mg6NbSb
Space group Amm2 (No. 38), 16 atoms in the conventional cell
Cell: a = 5.196 Å, b = 5.924 Å, c = 10.916 Å
Mg ×4; neighbours 8 Mg at 2.94–3.16 Å, 2 Nb at 3.09–3.12 Å, 2 Sb at 3.10 Å
Mg ×4; neighbours 8 Mg at 2.84–3.19 Å, 2 Nb at 3.11 Å, 2 Sb at 3.17 Å
Mg ×2; neighbours 10 Mg at 2.96–3.19 Å, 2 Nb at 3.10 Å
Mg ×2; neighbours 10 Mg at 2.96–3.15 Å, 2 Sb at 3.15 Å
Nb ×2; neighbours 2 Sb at 2.96 Å, 10 Mg at 3.09–3.12 Å
Sb ×2; neighbours 2 Nb at 2.96 Å, 10 Mg at 3.10–3.17 Å
Volume 168.0 Å³ per formula unit, formation energy 11 kcal/mol

* * *

Crystal structures (±5 kJ/mol per atom)

### Li4V3P8O29
Space group P1 (No. 1), 88 atoms in the conventional cell
Cell: a = 9.477 Å, b = 9.537 Å, c = 14.252 Å, α = 87.54 °, β = 87.67 °, γ = 60.61 °
Li: neighbours 3 to 5 O at 1.82–2.47 Å
V: neighbours 6 O at 1.77–2.05 Å
P: neighbours 4 O at 1.45–1.61 Å
O: neighbours 1 to 2 P at 1.45–1.61 Å, 0 to 2 Li at 1.82–2.47 Å, 0 to 1 V at 1.77–2.05 Å
Volume 560.6 Å³ per formula unit, formation energy -10260 kJ/mol

---

### ZrH3NF4
Space group P-1 (No. 2), 36 atoms in the conventional cell
Cell: a = 5.968 Å, b = 7.954 Å, c = 8.559 Å, α = 106.67 °, β = 104.45 °, γ = 106.44 °
Zr ×2 at 0.7570 0.7124 0.1617; neighbours 7 F at 1.96–2.18 Å, 1 N at 2.34 Å
Zr ×2 at 0.7812 0.2088 0.1279; neighbours 7 F at 1.96–2.18 Å, 1 N at 2.32 Å
H ×2 at 0.2903 0.8436 0.3071; neighbours 1 N at 1.02 Å
H ×2 at 0.1878 0.7890 0.4543; neighbours 1 N at 1.02 Å
H ×2 at 0.2959 0.2691 0.2910; neighbours 1 N at 1.02 Å
H ×2 at 0.2093 0.3784 0.4444; neighbours 1 N at 1.01 Å
H ×2 at 0.7873 0.0067 0.5606; neighbours 1 N at 1.02 Å
H ×2 at 0.2866 0.4743 0.3098; neighbours 1 N at 1.01 Å
N ×2 at 0.1956 0.3505 0.3183; neighbours 3 H at 1.01 Å, 1 Zr at 2.32 Å
N ×2 at 0.1654 0.8535 0.3677; neighbours 3 H at 1.02 Å, 1 Zr at 2.34 Å
F ×2 at 0.3935 0.0707 0.0842; neighbours 2 Zr at 2.14–2.18 Å
F ×2 at 0.7481 0.3225 0.3531; neighbours 1 Zr at 1.96 Å
F ×2 at 0.2905 0.2424 0.6131; neighbours 1 Zr at 1.96 Å
F ×2 at 0.4266 0.7668 0.1002; neighbours 2 Zr at 2.11–2.13 Å
F ×2 at 0.4485 0.4536 0.1096; neighbours 2 Zr at 2.13–2.18 Å
F ×2 at 0.9015 0.5026 0.1610; neighbours 2 Zr at 2.08–2.15 Å
F ×2 at 0.0091 0.2109 0.9760; neighbours 2 Zr at 2.10 Å
F ×2 at 0.8572 0.0121 0.2309; neighbours 2 Zr at 2.10–2.14 Å
Volume 87.1 Å³ per formula unit, formation energy -2084 kJ/mol

---

### Cs3K
Space group P6_3/mmc (No. 194), 8 atoms in the conventional cell
Cell: a = 10.407 Å, c = 8.444 Å
Cs ×6 at 0.1704 0.3408 0.2500; neighbours 8 Cs at 5.09–5.32 Å, 4 K at 5.14–5.20 Å
K ×2 at 0.3333 0.6667 0.7500; neighbours 12 Cs at 5.14–5.20 Å
Volume 396.0 Å³ per formula unit, formation energy 2 kJ/mol

---

### MgCu2Ta4O12
Space group Pm (No. 6), 19 atoms in the conventional cell
Cell: a = 4.910 Å, b = 8.732 Å, c = 5.173 Å, β = 90.46 °
Mg ×1 at 0.9883 0.0000 0.5288; neighbours 6 O at 1.91–2.19 Å
Ta ×2 at 0.9915 0.8049 0.0339; neighbours 6 O at 1.90–2.09 Å
Ta ×2 at 0.5026 0.3221 0.5220; neighbours 6 O at 1.95–2.06 Å
Cu ×1 at 0.4951 0.0000 0.0121; neighbours 2 O at 1.83 Å
Cu ×1 at 0.2040 0.5000 0.0280; neighbours 3 O at 1.91–1.97 Å
O ×2 at 0.7448 0.8213 0.7097; neighbours 2 Ta at 1.98–2.07 Å, 1 Mg at 2.18 Å
O ×2 at 0.2282 0.8192 0.3454; neighbours 2 Ta at 1.98–2.04 Å, 1 Mg at 2.19 Å
O ×2 at 0.2405 0.3089 0.8302; neighbours 2 Ta at 1.90–2.06 Å, 1 Cu at 1.97 Å
O ×2 at 0.7263 0.3113 0.2137; neighbours 2 Ta at 1.90–1.95 Å
O ×1 at 0.2854 0.5000 0.3903; neighbours 1 Cu at 1.91 Å, 2 Ta at 2.00 Å
O ×1 at 0.1559 0.0000 0.8623; neighbours 1 Cu at 1.83 Å, 1 Mg at 1.91 Å, 2 Ta at 2.09 Å
O ×1 at 0.8184 0.0000 0.1943; neighbours 1 Cu at 1.84 Å, 1 Mg at 1.91 Å, 2 Ta at 2.08 Å
O ×1 at 0.6841 0.5000 0.6732; neighbours 2 Ta at 1.95 Å
Volume 221.8 Å³ per formula unit, formation energy -4811 kJ/mol

---

### CaMg14Ga
Space group Amm2 (No. 38), 32 atoms in the conventional cell
Cell: a = 10.363 Å, b = 6.333 Å, c = 11.264 Å
Ca ×2 at 0.5000 0.5000 0.6737; neighbours 2 Ga at 3.17 Å, 10 Mg at 3.22–3.25 Å
Mg ×2 at 0.0000 0.5000 0.6667; neighbours 12 Mg at 3.14–3.25 Å
Mg ×2 at 0.0000 0.0000 0.6691; neighbours 12 Mg at 3.15–3.27 Å
Mg ×4 at 0.5000 0.7568 0.4244; neighbours 1 Ga at 3.04 Å, 8 Mg at 3.08–3.25 Å, 2 Ca at 3.22–3.25 Å
Mg ×4 at 0.0000 0.7454 0.4168; neighbours 12 Mg at 3.11–3.30 Å
Mg ×8 at 0.2458 0.7521 0.5811; neighbours 10 Mg at 3.14–3.28 Å, 1 Ga at 3.18 Å, 1 Ca at 3.25 Å
Mg ×4 at 0.2410 0.0000 0.3351; neighbours 11 Mg at 3.11–3.28 Å, 1 Ca at 3.24 Å
Mg ×4 at 0.2639 0.5000 0.3278; neighbours 1 Ga at 3.11 Å, 11 Mg at 3.13–3.30 Å
Ga ×2 at 0.5000 0.0000 0.6570; neighbours 8 Mg at 3.04–3.18 Å, 2 Ca at 3.17 Å
Volume 369.6 Å³ per formula unit, formation energy -22 kJ/mol

---

### Hf2ReAg
Space group P4/mmm (No. 123), 4 atoms in the conventional cell
Cell: a = 4.650 Å, c = 3.339 Å
Hf ×2 at 0.0000 0.5000 0.5000; neighbours 4 Re at 2.86 Å, 4 Ag at 2.86 Å, 6 Hf at 3.29–3.34 Å
Re ×1 at 0.5000 0.5000 0.0000; neighbours 8 Hf at 2.86 Å, 4 Ag at 3.29 Å, 2 Re at 3.34 Å
Ag ×1 at 0.0000 0.0000 0.0000; neighbours 8 Hf at 2.86 Å, 4 Re at 3.29 Å, 2 Ag at 3.34 Å
Volume 72.2 Å³ per formula unit, formation energy -52 kJ/mol

---

### HoRuSi
Space group Pnma (No. 62), 12 atoms in the conventional cell
Cell: a = 6.928 Å, b = 4.279 Å, c = 7.044 Å
Ho ×4 at 0.4877 0.2500 0.3135; neighbours 6 Ru at 2.91–3.39 Å, 6 Si at 2.97–3.22 Å, 6 Ho at 3.39–4.28 Å
Si ×4 at 0.8034 0.2500 0.6065; neighbours 4 Ru at 2.44–2.53 Å, 6 Ho at 2.97–3.22 Å
Ru ×4 at 0.3465 0.7500 0.0660; neighbours 4 Si at 2.44–2.53 Å, 6 Ho at 2.91–3.39 Å, 2 Ru at 3.16 Å
Volume 52.2 Å³ per formula unit, formation energy -244 kJ/mol

---

### Co2Nb2O9
Space group Cmc2_1 (No. 36), 52 atoms in the conventional cell
Cell: a = 8.213 Å, b = 4.780 Å, c = 13.780 Å
Nb ×4 at 0.0000 0.2863 0.1662; neighbours 6 O at 1.82–2.27 Å
Nb ×4 at 0.0000 0.6702 0.3344; neighbours 6 O at 1.90–2.09 Å
Co ×8 at 0.1649 0.1767 0.5011; neighbours 6 O at 1.82–1.87 Å
O ×8 at 0.8240 0.1505 0.0756; neighbours 2 Co at 1.86–1.87 Å, 1 Nb at 2.02 Å
O ×4 at 0.0000 0.9758 0.2428; neighbours 2 Nb at 1.82–1.93 Å
O ×8 at 0.3281 0.9976 0.9287; neighbours 2 Co at 1.85–1.87 Å, 1 Nb at 2.08 Å
O ×4 at 0.0000 0.6773 0.0728; neighbours 2 Co at 1.82 Å, 1 Nb at 2.27 Å
O ×8 at 0.3509 0.0068 0.7484; neighbours 2 Nb at 1.90–1.94 Å
O ×4 at 0.0000 0.0190 0.4261; neighbours 2 Co at 1.86 Å, 1 Nb at 2.09 Å
Volume 135.2 Å³ per formula unit, formation energy -2315 kJ/mol